Lowest-energy products of mixtures of solids, 0 K (calculated)

PdI2 + IrI3: no products of lower energy found
HfF4 + PbF4: no products of lower energy found
Nd2S3 + Mn: no products of lower energy found
Ac2O3 + MoO3: no products of lower energy found
CoI2 + LaI3: no products of lower energy found
7 MoO2 + 5 Sm2O3 → 3 Sm2MoO6 + Sm4Mo4O11   -254 ± 60 kJ/mol


ZrI4 + Hg: no products of lower energy found

5 CrF3 + 2 Nb ⟶ 5 CrF2 + Nb2F5
Formation energies (kcal/mol): CrF3 -274; Nb 0; CrF2 -186; Nb2F5 -460.
ΔE = 5×(-186) + 1×(-460) − 5×(-274) − 2×(0) = -20 ± 10 kcal/mol

EuF3 + SbF3: no products of lower energy found


ZrTe2 + IrTe2: no products of lower energy found
LiCl + BaCl2: no products of lower energy found
BF3 + AsF5: no products of lower energy found
Tb2S3 + RuS2: no products of lower energy found
CdCl2 + Mn -> Cd + MnCl2   −24 ± 1.8 kcal/mol
2 P2S3 + Al2S3 -> P + Al2P3S9   −11 ± 12 kcal/mol